Crystal structures of ZnBiSnO5 (calculated, machine-learned potential, ±5 kJ/mol)

A) Pc, 117.0 Å³ per formula unit, energy above the lowest 48.1 kJ/mol; a = 5.215 Å, b = 11.027 Å, c = 8.428 Å, β = 105.0 °
   Zn: 4 O at 1.94–2.03 Å
   Sn: 5 O at 1.93–2.33 Å
   Bi: 6 O at 2.06–2.46 Å
   O: 0 to 2 Sn at 1.93–2.33 Å, 1 to 2 Bi at 2.06–2.46 Å, 0 to 1 Zn at 1.94–2.03 Å

B) Pca2_1, 99.5 Å³ per formula unit, energy above the lowest 0.0 kJ/mol; a = 14.982 Å, b = 5.187 Å, c = 10.239 Å
   Zn: 4 to 6 O at 1.98–2.24 Å
   Sn: 6 to 7 O at 2.01–2.26 Å
   Bi: 6 O at 2.02–2.81 Å
   O: 0 to 2 Bi at 2.02–2.81 Å, 0 to 2 Sn at 2.01–2.26 Å, 0 to 2 Zn at 1.98–2.24 Å

* * *

Crystal structures of ZnBiTaO5 (±1.2 kcal/mol)

1) P2_1/c, 107.6 Å³ per formula unit, relative energy 2.0 kcal/mol; a = 5.065 Å, b = 10.978 Å, c = 8.183 Å, β = 108.8 °
   Ta (0.263, 0.597, 0.022): 6 O at 1.83–2.20 Å
   Zn (0.914, 0.899, 0.849): 5 O at 2.01–2.09 Å
   Bi (0.376, 0.120, 0.842): 6 O at 2.09–2.81 Å
   O (0.487, 0.074, 0.614): 2 Ta at 1.96–2.20 Å, 1 Bi at 2.17 Å
   O (0.035, 0.978, 0.660): 1 Zn at 2.03 Å, 2 Ta at 2.03–2.18 Å, 1 Bi at 2.44 Å
   O (0.480, 0.171, 0.286): 1 Ta at 1.87 Å, 1 Zn at 2.09 Å, 1 Bi at 2.43 Å
   O (0.742, 0.476, 0.466): 2 Zn at 2.03–2.08 Å, 2 Bi at 2.09–2.44 Å
   O (0.940, 0.231, 0.580): 1 Ta at 1.83 Å, 1 Zn at 2.01 Å, 1 Bi at 2.81 Å
2) Pbca, 102.0 Å³ per formula unit, relative energy 0.0 kcal/mol; a = 5.319 Å, b = 15.587 Å, c = 9.846 Å
   Ta (0.529, 0.064, 0.375): 6 O at 1.89–2.17 Å
   Zn (0.003, 0.918, 0.376): 4 O at 1.98–2.03 Å
   Bi (0.502, 0.748, 0.863): 5 O at 2.11–2.54 Å
   O (0.394, 0.171, 0.306): 1 Ta at 1.94 Å, 2 Bi at 2.16–2.52 Å
   O (0.673, 0.549, 0.963): 2 Ta at 1.94–2.11 Å, 1 Zn at 2.03 Å
   O (0.814, 0.675, 0.787): 1 Zn at 1.98 Å, 2 Bi at 2.11–2.14 Å
   O (0.190, 0.012, 0.284): 2 Ta at 1.96–2.17 Å, 1 Zn at 1.99 Å
   O (0.788, 0.378, 0.970): 1 Ta at 1.89 Å, 1 Zn at 1.98 Å, 1 Bi at 2.54 Å